# Crystal structures (computed, ±5 kJ/mol per atom)

### PrBi
Space group Pm-3m (No. 221), 2 atoms in the conventional cell
Cell: a = 3.915 Å
Pr ×1 at 0.5000 0.5000 0.5000; neighbours 8 Bi at 3.39 Å, 6 Pr at 3.91 Å
Bi ×1 at 0.0000 0.0000 0.0000; neighbours 8 Pr at 3.39 Å
Volume 60.0 Å³ per formula unit, formation energy -190 kJ/mol
Same arrangement of atoms: TbHg, HoIn, GdCu, YP

### TbPd3
Space group Pm-3m (No. 221), 4 atoms in the conventional cell
Cell: a = 4.063 Å
Tb ×1 at 0.5000 0.5000 0.5000; neighbours 12 Pd at 2.87 Å, 6 Tb at 4.06 Å
Pd ×3 at 0.0000 0.5000 0.0000; neighbours 4 Tb at 2.87 Å, 8 Pd at 2.87 Å
Volume 67.1 Å³ per formula unit, formation energy -356 kJ/mol
Same arrangement of atoms: NbIr3, Ti3Ta, HfRu3, NaCu3

### K6Sn3As5
Space group Pmmn (No. 59), 56 atoms in the conventional cell, origin choice 2
Cell: a = 10.649 Å, b = 14.666 Å, c = 10.848 Å
K ×8 at 0.5435 0.6013 0.1054; neighbours 5 As at 3.32–3.55 Å, 4 Sn at 3.64–3.98 Å, 7 K at 3.77–4.40 Å
K ×4 at 0.7500 0.5304 0.4105; neighbours 6 As at 3.46–3.85 Å, 3 Sn at 3.70–3.87 Å, 7 K at 3.91–4.11 Å
K ×8 at 0.5478 0.8986 0.7010; neighbours 5 As at 3.26–3.60 Å, 3 Sn at 3.73–4.27 Å, 8 K at 3.75–4.39 Å
K ×2 at 0.7500 0.7500 0.9011; neighbours 6 As at 3.39–3.98 Å, 8 K at 3.75–3.81 Å
K ×2 at 0.2500 0.7500 0.5846; neighbours 6 As at 3.51–3.94 Å, 6 Sn at 3.71–4.07 Å, 6 K at 4.05–4.11 Å
Sn ×4 at 0.2500 0.6487 0.2659; neighbours 3 As at 2.64–2.66 Å, 1 Sn at 2.97 Å, 5 K at 3.64–4.27 Å
Sn ×4 at 0.2500 0.6227 0.8801; neighbours 3 As at 2.70–2.73 Å, 8 K at 3.71–3.98 Å
Sn ×4 at 0.4195 0.2500 0.6044; neighbours 4 As at 2.59–2.65 Å, 7 K at 3.70–4.07 Å
As ×4 at 0.7500 0.4788 0.9090; neighbours 2 Sn at 2.66–2.73 Å, 7 K at 3.34–3.98 Å
As ×8 at 0.4417 0.6054 0.4085; neighbours 2 Sn at 2.59–2.64 Å, 6 K at 3.26–3.51 Å
As ×4 at 0.4319 0.7500 0.9008; neighbours 2 Sn at 2.70 Å, 6 K at 3.31–3.94 Å
As ×2 at 0.7500 0.7500 0.2163; neighbours 2 Sn at 2.65 Å, 7 K at 3.32–3.85 Å
As ×2 at 0.7500 0.7500 0.5749; neighbours 2 Sn at 2.65 Å, 7 K at 3.35–3.68 Å
Volume 423.5 Å³ per formula unit, formation energy -692 kJ/mol

### V3H8P4N2O17
Space group Pna2_1 (No. 33), 136 atoms in the conventional cell
Cell: a = 17.443 Å, b = 11.282 Å, c = 7.265 Å
V ×4 at 0.6013 0.1580 0.7506; neighbours 5 O at 1.60–1.96 Å
V ×4 at 0.6904 0.8397 0.7542; neighbours 6 O at 1.60–2.39 Å
V ×4 at 0.4990 0.5017 0.9677; neighbours 6 O at 1.61–2.07 Å
P ×4 at 0.8307 0.8896 0.4575; neighbours 4 O at 1.50–1.60 Å
P ×4 at 0.3281 0.6098 0.0515; neighbours 4 O at 1.50–1.60 Å
P ×4 at 0.5257 0.7939 0.9535; neighbours 4 O at 1.50–1.61 Å
P ×4 at 0.0296 0.7058 0.5450; neighbours 4 O at 1.50–1.61 Å
H ×4 at 0.6473 0.5803 0.1662; neighbours 1 N at 1.04 Å
H ×4 at 0.1420 0.8338 0.3512; neighbours 1 N at 1.02 Å
H ×4 at 0.6941 0.0797 0.2618; neighbours 1 N at 1.03 Å
H ×4 at 0.7281 0.6253 0.2690; neighbours 1 N at 1.02 Å
H ×4 at 0.5985 0.0839 0.2500; neighbours 1 N at 1.02 Å
H ×4 at 0.6468 0.9780 0.1383; neighbours 1 N at 1.03 Å
H ×4 at 0.1411 0.5242 0.3691; neighbours 1 N at 1.03 Å
H ×4 at 0.6738 0.7224 0.1508; neighbours 1 N at 1.02 Å
N ×4 at 0.6736 0.6500 0.2352; neighbours 4 H at 1.02–1.04 Å
N ×4 at 0.6453 0.0292 0.2549; neighbours 4 H at 1.02 Å
O ×4 at 0.6102 0.8443 0.5587; neighbours 1 P at 1.52 Å, 1 V at 1.99 Å
O ×4 at 0.1080 0.6626 0.9463; neighbours 1 P at 1.52 Å, 1 V at 2.00 Å
O ×4 at 0.6489 0.2611 0.5680; neighbours 1 P at 1.52 Å, 1 V at 1.95 Å
O ×4 at 0.1460 0.2390 0.9391; neighbours 1 P at 1.51 Å, 1 V at 1.96 Å
O ×4 at 0.6070 0.4665 0.0399; neighbours 1 P at 1.51 Å, 1 V at 2.00 Å
O ×4 at 0.1124 0.0326 0.4624; neighbours 1 P at 1.50 Å, 1 V at 1.97 Å
O ×4 at 0.7195 0.7056 0.7536; neighbours 1 V at 1.60 Å
O ×4 at 0.4918 0.7973 0.7472; neighbours 2 P at 1.61 Å
O ×4 at 0.5163 0.5078 0.7502; neighbours 2 V at 1.61–2.07 Å
O ×4 at 0.5209 0.6695 0.0269; neighbours 1 P at 1.50 Å, 1 V at 1.98 Å
O ×4 at 0.0314 0.8313 0.4762; neighbours 1 P at 1.50 Å, 1 V at 1.99 Å
O ×4 at 0.7569 0.9086 0.5600; neighbours 1 P at 1.50 Å, 1 V at 1.99 Å
O ×4 at 0.2509 0.5941 0.9610; neighbours 1 P at 1.51 Å, 1 V at 1.98 Å
O ×4 at 0.5246 0.1218 0.5608; neighbours 1 P at 1.51 Å, 1 V at 1.96 Å
O ×4 at 0.0205 0.3743 0.9299; neighbours 1 P at 1.51 Å, 1 V at 1.95 Å
O ×4 at 0.6564 0.0447 0.7558; neighbours 2 V at 1.60–2.39 Å
O ×4 at 0.8141 0.9396 0.2556; neighbours 2 P at 1.60 Å
Volume 357.4 Å³ per formula unit, formation energy -6348 kJ/mol

### Li17Pb4
Space group F-43m (No. 216), 420 atoms in the conventional cell
Cell: a = 19.648 Å
Li ×16 at 0.3149 0.3149 0.8149
Li ×16 at 0.3297 0.3297 0.6703
Li ×48 at 0.5902 0.7609 0.9098
Li ×48 at 0.3457 0.3457 0.9820
Li ×48 at 0.5928 0.7347 0.0928
Li ×48 at 0.6632 0.0055 0.8368
Li ×16 at 0.3036 0.3036 0.1964
Li ×16 at 0.5743 0.4257 0.5743
Li ×24 at 0.5000 0.6705 0.5000
Li ×24 at 0.5757 0.2500 0.7500
Li ×16 at 0.4167 0.5833 0.9167
Li ×16 at 0.5563 0.4437 0.0563
Li ×4 at 0.5000 0.5000 0.5000
Pb ×16 at 0.5836 0.9164 0.9164
Pb ×24 at 0.7500 0.7500 0.5704
Pb ×16 at 0.6593 0.6593 0.3407
Pb ×24 at 0.5000 0.5000 0.1796
Volume 379.3 Å³ per formula unit, formation energy -680 kJ/mol
Same arrangement of atoms: Li17Sn4

### KNiAlF6
Space group Imma (No. 74), 36 atoms in the conventional cell
Cell: a = 6.975 Å, b = 6.995 Å, c = 9.870 Å
K ×4 at 0.0000 0.7500 0.8680; neighbours 6 F at 2.74–3.34 Å
Al ×4 at 0.2500 0.7500 0.2500; neighbours 6 F at 1.78 Å
Ni ×4 at 0.5000 0.5000 0.0000; neighbours 6 F at 1.96–2.00 Å
F ×4 at 0.0000 0.2500 0.7939; neighbours 2 Al at 1.80 Å, 1 K at 3.34 Å
F ×4 at 0.5000 0.7500 0.9095; neighbours 2 Ni at 1.96 Å, 1 K at 2.74 Å
F ×16 at 0.2147 0.4318 0.6260; neighbours 1 Al at 1.78 Å, 1 Ni at 2.00 Å, 1 K at 2.99 Å
Volume 120.4 Å³ per formula unit, formation energy -2794 kJ/mol

### Na2Ga4SiS5O24
Space group P1 (No. 1), 108 atoms in the conventional cell
Cell: a = 8.244 Å, b = 8.249 Å, c = 21.773 Å, α = 89.57 °, β = 89.49 °, γ = 60.41 °
Na: neighbours 5 to 7 O at 2.22–3.02 Å
Ga: neighbours 5 to 6 O at 1.77–2.32 Å
Si: neighbours 4 O at 1.60–1.63 Å
S: neighbours 4 O at 1.43–1.49 Å
O: neighbours 0 to 1 Si at 1.60–1.63 Å, 0 to 1 Ga at 1.77–2.32 Å, 0 to 1 S at 1.43–1.49 Å, 0 to 1 Na at 2.22–3.02 Å
Volume 429.2 Å³ per formula unit, formation energy -6740 kJ/mol

### Na7Mg2Ga2P5SO24
Space group P1 (No. 1), 123 atoms in the conventional cell
Cell: a = 8.746 Å, b = 8.756 Å, c = 21.174 Å, α = 90.06 °, β = 90.06 °, γ = 119.86 °
Na: neighbours 6 to 9 O at 2.29–3.05 Å
Mg: neighbours 6 O at 1.98–2.19 Å
Ga: neighbours 6 O at 1.84–2.26 Å
P: neighbours 4 O at 1.51–1.57 Å
S: neighbours 4 O at 1.45–1.49 Å
O: neighbours 0 to 1 S at 1.45–1.49 Å, 0 to 1 Ga at 1.84–2.26 Å, 1 to 3 Na at 2.29–3.05 Å, 0 to 1 P at 1.51–1.57 Å, 0 to 1 Mg at 1.98–2.19 Å
Volume 468.7 Å³ per formula unit, formation energy -10024 kJ/mol